## Crystal structures (computed, from a machine-learned potential, ±5 kJ/mol per atom)

### In2H16C4Sb2N2S7
Space group C2/c (No. 15), 132 atoms in the conventional cell
Cell: a = 19.389 Å, b = 6.948 Å, c = 16.660 Å, β = 123.88 °
In ×8 at 0.9555 0.2297 0.1065
Sb ×8 at 0.0357 0.2692 0.9514
H ×8 at 0.1311 0.4373 0.8302
H ×8 at 0.2264 0.3738 0.9197
H ×8 at 0.1662 0.1524 0.7843
H ×8 at 0.2598 0.2638 0.8107
H ×8 at 0.1613 0.3490 0.7121
H ×8 at 0.2217 0.7083 0.9011
H ×8 at 0.1809 0.6770 0.7758
H ×8 at 0.2853 0.6048 0.8666
C ×8 at 0.1950 0.2866 0.7843
C ×8 at 0.2221 0.6181 0.8481
S ×4 at 0.0000 0.4246 0.2500
S ×8 at 0.5792 0.6367 0.1086
S ×8 at 0.1240 0.0681 0.9234
S ×8 at 0.6347 0.0357 0.0205
N ×8 at 0.1917 0.4241 0.8501
Volume 465.8 Å³ per formula unit, formation energy -1015 kJ/mol

### In4H12C15O31
Space group Im-3 (No. 204), 124 atoms in the conventional cell
Cell: a = 11.950 Å
In ×8 at 0.7500 0.2500 0.2500
H ×24 at 0.2762 0.5000 0.8052
C ×24 at 0.7278 0.0000 0.2271
C ×6 at 0.0000 0.0000 0.5000
O ×48 at 0.7011 0.0918 0.1834
O ×12 at 0.4029 0.5000 0.0000
O ×2 at 0.5000 0.5000 0.5000
Volume 853.3 Å³ per formula unit, formation energy -6751 kJ/mol

### InH3C3O6
Space group P6_3 (No. 173), 78 atoms in the conventional cell
Cell: a = 12.461 Å, c = 6.822 Å
In ×6 at 0.0189 0.3449 0.0039
H ×6 at 0.7960 0.3042 0.2911
H ×6 at 0.6795 0.2154 0.7756
H ×6 at 0.9851 0.1409 0.6824
C ×6 at 0.8751 0.3950 0.3240
C ×6 at 0.7742 0.2327 0.7878
C ×6 at 0.0799 0.2177 0.6686
O ×6 at 0.1122 0.3172 0.7593
O ×6 at 0.9799 0.4246 0.2554
O ×6 at 0.9507 0.1512 0.0589
O ×6 at 0.8076 0.1711 0.6850
O ×6 at 0.8436 0.3152 0.9080
O ×6 at 0.1453 0.5355 0.9327
Volume 152.9 Å³ per formula unit, formation energy -1439 kJ/mol

---

## Crystal structures (±0.05 eV/atom)

### InSi2C8PH24
Space group P-1 (No. 2), 72 atoms in the conventional cell
Cell: a = 9.102 Å, b = 9.495 Å, c = 9.498 Å, α = 77.82 °, β = 80.90 °, γ = 64.84 °
In ×2 at 0.4617 0.3484 0.4248
Si ×2 at 0.7532 0.1900 0.7469
Si ×2 at 0.3141 0.3721 0.8428
P ×2 at 0.4844 0.6181 0.3234
H ×2 at 0.9159 0.3043 0.5645
H ×2 at 0.8630 0.5733 0.4834
H ×2 at 0.2309 0.8338 0.6868
H ×2 at 0.2090 0.2642 0.4233
H ×2 at 0.7264 0.2335 0.0025
H ×2 at 0.3671 0.0947 0.8368
H ×2 at 0.6549 0.9891 0.8852
H ×2 at 0.4178 0.4249 0.0456
H ×2 at 0.2198 0.2245 0.7166
H ×2 at 0.8435 0.3407 0.1629
H ×2 at 0.1128 0.8433 0.5001
H ×2 at 0.5225 0.7794 0.9479
H ×2 at 0.8348 0.8003 0.0955
H ×2 at 0.9313 0.1327 0.9395
H ×2 at 0.8308 0.3383 0.8858
H ×2 at 0.6847 0.0434 0.4306
H ×2 at 0.6891 0.9753 0.6993
H ×2 at 0.3787 0.8783 0.7461
H ×2 at 0.8411 0.5428 0.6742
H ×2 at 0.7233 0.6617 0.8904
H ×2 at 0.1447 0.1005 0.1922
H ×2 at 0.9719 0.4429 0.1186
H ×2 at 0.0302 0.1035 0.6285
H ×2 at 0.8992 0.4052 0.2999
C ×2 at 0.8666 0.4359 0.1884
C ×2 at 0.3417 0.8532 0.6539
C ×2 at 0.8147 0.2279 0.9094
C ×2 at 0.2121 0.3779 0.4231
C ×2 at 0.0894 0.8110 0.4051
C ×2 at 0.7383 0.7925 0.1772
C ×2 at 0.6222 0.6636 0.9704
C ×2 at 0.7359 0.9958 0.7886
Volume 362.0 Å³ per formula unit, formation energy -0.192 eV/atom

---

### InSn2C8PH24
Space group P-1 (No. 2), 216 atoms in the conventional cell
Cell: a = 12.265 Å, b = 12.678 Å, c = 19.474 Å, α = 106.53 °, β = 90.99 °, γ = 118.33 °
In: neighbours 2 C at 2.17 Å, 2 P at 2.59–2.61 Å
Sn: neighbours 3 C at 2.14 Å, 1 P at 2.49–2.51 Å
P: neighbours 2 Sn at 2.49–2.51 Å, 2 In at 2.59–2.61 Å
H: neighbours 1 C at 1.09 Å
C: neighbours 3 H at 1.09 Å, 0 to 1 In at 2.17 Å, 0 to 1 Sn at 2.14 Å
Volume 418.9 Å³ per formula unit, formation energy -0.098 eV/atom

---

### KLuH8C4O12
Space group I4_1/a (No. 88), 104 atoms in the conventional cell, origin choice 2
Cell: a = 11.285 Å, c = 8.759 Å
K ×4 at 0.0000 0.7500 0.8750
Lu ×4 at 0.0000 0.7500 0.3750
H ×16 at 0.9074 0.0041 0.8592
H ×16 at 0.8334 0.9960 0.0080
C ×16 at 0.0043 0.5238 0.5817
O ×16 at 0.8521 0.9539 0.9140
O ×16 at 0.0097 0.6334 0.5960
O ×16 at 0.5058 0.9473 0.1861
Volume 278.9 Å³ per formula unit, formation energy -1.573 eV/atom

---

### KMgH9C2O10
Space group P1 (No. 1), 23 atoms in the conventional cell
Cell: a = 5.294 Å, b = 6.690 Å, c = 6.940 Å, α = 116.07 °, β = 90.63 °, γ = 107.43 °
K ×1 at 0.0007 0.0090 0.9944
Mg ×1 at 0.4996 0.4947 0.5008
H ×1 at 0.0282 0.5318 0.0146
H ×1 at 0.8141 0.7916 0.4058
H ×1 at 0.9916 0.3321 0.5771
H ×1 at 0.6282 0.2506 0.1212
H ×1 at 0.3662 0.7484 0.8682
H ×1 at 0.0042 0.6603 0.4278
H ×1 at 0.4252 0.9143 0.7537
H ×1 at 0.1914 0.2062 0.5979
H ×1 at 0.5731 0.0878 0.2405
C ×1 at 0.3772 0.6956 0.2072
C ×1 at 0.6236 0.2993 0.7974
O ×1 at 0.7923 0.3208 0.9477
O ×1 at 0.3849 0.1526 0.7500
O ×1 at 0.6092 0.8401 0.2448
O ×1 at 0.7038 0.4254 0.6997
O ×1 at 0.8644 0.7217 0.4921
O ×1 at 0.1334 0.2741 0.5113
O ×1 at 0.5293 0.2144 0.2286
O ×1 at 0.4654 0.7837 0.7632
O ×1 at 0.1985 0.6800 0.0585
O ×1 at 0.2953 0.5656 0.2974
Volume 207.7 Å³ per formula unit, formation energy -1.532 eV/atom

---

### KMnH3C3O6
Space group C2/c (No. 15), 56 atoms in the conventional cell
Cell: a = 10.718 Å, b = 9.106 Å, c = 6.936 Å, β = 93.75 °
K ×4 at 0.0000 0.5978 0.2500
Mn ×4 at 0.7500 0.7500 0.5000
H ×8 at 0.6265 0.4363 0.4967
H ×4 at 0.0000 0.1263 0.2500
C ×4 at 0.0000 0.2472 0.2500
C ×8 at 0.6816 0.4353 0.3684
O ×8 at 0.0628 0.3111 0.3839
O ×8 at 0.7531 0.5423 0.3459
O ×8 at 0.8345 0.8276 0.2429
Volume 168.9 Å³ per formula unit, formation energy -1.344 eV/atom

---

### K2Mn7H18C18O40
Space group P1 (No. 1), 85 atoms in the conventional cell
Cell: a = 6.781 Å, b = 10.414 Å, c = 14.250 Å, α = 76.46 °, β = 82.12 °, γ = 88.61 °
K: neighbours 9 O at 2.65–3.18 Å
Mn: neighbours 5 to 6 O at 1.58–2.26 Å
H: neighbours 1 C at 1.09 Å
C: neighbours 1 H at 1.09 Å, 2 O at 1.22–1.31 Å
O: neighbours 0 to 1 C at 1.22–1.31 Å, 0 to 3 Mn at 1.58–2.26 Å, 0 to 2 K at 2.65–3.18 Å
Volume 969.0 Å³ per formula unit, formation energy -1.190 eV/atom

---

### K2MoH2C2O8
Space group P2_1/c (No. 14), 60 atoms in the conventional cell
Cell: a = 8.609 Å, b = 12.570 Å, c = 7.480 Å, β = 93.99 °
K ×4 at 0.6031 0.1147 0.6902
K ×4 at 0.1399 0.9847 0.7721
Mo ×4 at 0.9444 0.2328 0.9417
H ×4 at 0.4629 0.6160 0.2295
H ×4 at 0.5053 0.6148 0.4298
C ×4 at 0.7057 0.7542 0.5707
C ×4 at 0.7642 0.6326 0.0283
O ×4 at 0.8902 0.3947 0.3734
O ×4 at 0.0202 0.7835 0.8215
O ×4 at 0.9112 0.8762 0.5238
O ×4 at 0.3311 0.0608 0.5033
O ×4 at 0.8115 0.8159 0.0900
O ×4 at 0.7748 0.3062 0.9246
O ×4 at 0.5383 0.0703 0.1667
O ×4 at 0.5643 0.7609 0.0797
Volume 201.9 Å³ per formula unit, formation energy -1.709 eV/atom

---

### KMo2H29C9O11
Space group P-1 (No. 2), 104 atoms in the conventional cell
Cell: a = 7.942 Å, b = 9.140 Å, c = 14.455 Å, α = 72.95 °, β = 87.39 °, γ = 75.10 °
K ×2 at 0.0542 0.3857 0.6469
Mo ×2 at 0.5903 0.2688 0.7222
Mo ×2 at 0.6905 0.4586 0.8030
H ×2 at 0.8169 0.3038 0.5310
H ×2 at 0.2303 0.8638 0.7842
H ×2 at 0.3689 0.0633 0.7177
H ×2 at 0.0725 0.9609 0.6883
H ×2 at 0.2895 0.8679 0.6647
H ×2 at 0.6166 0.8334 0.8746
H ×2 at 0.6273 0.9915 0.9207
H ×2 at 0.4233 0.9738 0.8872
H ×2 at 0.9492 0.1384 0.4481
H ×2 at 0.0873 0.2637 0.3992
H ×2 at 0.1171 0.1461 0.5222
H ×2 at 0.6924 0.0885 0.5054
H ×2 at 0.7021 0.9706 0.6284
H ×2 at 0.5012 0.0962 0.5737
H ×2 at 0.8664 0.0935 0.9281
H ×2 at 0.9318 0.9909 0.8405
H ×2 at 0.0646 0.1033 0.8674
H ×2 at 0.3379 0.2168 0.9211
H ×2 at 0.4036 0.3503 0.9711
H ×2 at 0.3009 0.4200 0.8539
H ×2 at 0.4610 0.6245 0.5969
H ×2 at 0.6526 0.6952 0.5790
H ×2 at 0.6173 0.5674 0.5134
H ×2 at 0.8950 0.2496 0.0534
H ×2 at 0.6906 0.3733 0.0693
H ×2 at 0.6999 0.2246 0.0123
H ×2 at 0.8750 0.7680 0.7935
H ×2 at 0.9618 0.5864 0.8844
H ×2 at 0.0826 0.6465 0.7795
C ×2 at 0.2095 0.9362 0.7088
C ×2 at 0.5608 0.9582 0.8687
C ×2 at 0.0203 0.2159 0.4641
C ×2 at 0.6413 0.0849 0.5773
C ×2 at 0.9302 0.0985 0.8592
C ×2 at 0.3901 0.3206 0.9044
C ×2 at 0.5997 0.5949 0.5823
C ×2 at 0.7654 0.3117 0.0204
C ×2 at 0.9520 0.6452 0.8066
O ×2 at 0.3816 0.3750 0.6927
O ×2 at 0.5763 0.0493 0.7726
O ×2 at 0.6766 0.2109 0.6047
O ×2 at 0.8430 0.2328 0.7846
O ×2 at 0.5569 0.2851 0.8638
O ×2 at 0.6914 0.4617 0.6571
O ×2 at 0.5042 0.6041 0.7881
O ×2 at 0.7823 0.4209 0.9309
O ×2 at 0.8742 0.5666 0.7566
O ×2 at 0.2492 0.0838 0.6949
O ×2 at 0.9055 0.3451 0.4893
Volume 484.5 Å³ per formula unit, formation energy -0.648 eV/atom